Crystal structure (computed, ±3 kJ/mol per atom)

Li2VP4O13
Space group P-1 (No. 2), 40 atoms in the conventional cell
Cell: a = 4.962 Å, b = 7.738 Å, c = 12.845 Å, α = 104.55 °, β = 90.41 °, γ = 98.33 °
Li ×2 at 0.8887 0.3189 0.9675; neighbours 5 O at 1.86–2.48 Å
Li ×2 at 0.4947 0.7294 0.5046; neighbours 3 O at 1.88–2.01 Å
V ×2 at 0.5454 0.0231 0.7464; neighbours 6 O at 1.84–1.98 Å
P ×2 at 0.6689 0.6212 0.6963; neighbours 4 O at 1.46–1.60 Å
P ×2 at 0.3536 0.4111 0.8282; neighbours 4 O at 1.47–1.58 Å
P ×2 at 0.9774 0.1215 0.1458; neighbours 4 O at 1.46–1.63 Å
P ×2 at 0.0717 0.1580 0.6334; neighbours 4 O at 1.47–1.61 Å
O ×2 at 0.4873 0.4170 0.2018; neighbours 2 P at 1.58 Å
O ×2 at 0.1414 0.2077 0.5327; neighbours 1 P at 1.47 Å, 1 Li at 1.90 Å
O ×2 at 0.3273 0.9459 0.8458; neighbours 1 P at 1.54 Å, 1 V at 1.84 Å
O ×2 at 0.2362 0.0204 0.6595; neighbours 1 P at 1.53 Å, 1 V at 1.89 Å
O ×2 at 0.5387 0.7688 0.6651; neighbours 1 P at 1.52 Å, 1 V at 1.98 Å, 1 Li at 2.01 Å
O ×2 at 0.0396 0.2903 0.2522; neighbours 2 P at 1.57–1.63 Å
O ×2 at 0.1335 0.3339 0.7333; neighbours 2 P at 1.57–1.61 Å
O ×2 at 0.8602 0.0223 0.8338; neighbours 1 P at 1.54 Å, 1 V at 1.92 Å, 1 Li at 2.48 Å
O ×2 at 0.3257 0.5417 0.3905; neighbours 1 P at 1.46 Å, 1 Li at 1.88 Å
O ×2 at 0.4496 0.7227 0.1733; neighbours 1 P at 1.52 Å, 1 V at 1.97 Å, 1 Li at 2.39 Å
O ×2 at 0.7843 0.5292 0.0709; neighbours 1 P at 1.47 Å, 2 Li at 1.96–2.00 Å
O ×2 at 0.2341 0.9036 0.3570; neighbours 1 P at 1.54 Å, 1 V at 1.87 Å
O ×2 at 0.0399 0.1890 0.0507; neighbours 1 P at 1.46 Å, 1 Li at 1.86 Å
Volume 235.9 Å³ per formula unit, formation energy -4808 kJ/mol